## Tl3Ge polymorphs (calculated, machine-learned potential, ±7 meV/atom)

A) Fm-3m, 102.8 Å³ per formula unit, energy above the lowest 0 meV/atom; a = 7.437 Å
   Tl (0.250, 0.750, 0.250): 4 Ge at 3.22 Å, 4 Tl at 3.22 Å
   Tl (0.000, 0.000, 0.000): 8 Tl at 3.22 Å
   Ge (0.000, 0.000, 0.500): 8 Tl at 3.22 Å
B) Pm-3m, 102.4 Å³ per formula unit, energy above the lowest 9 meV/atom; a = 4.679 Å
   Tl (0.500, 0.000, 0.000): 4 Ge at 3.31 Å, 8 Tl at 3.31 Å
   Ge (0.500, 0.500, 0.500): 12 Tl at 3.31 Å
C) P6_3/mmc, 102.7 Å³ per formula unit, energy above the lowest 9 meV/atom; a = 6.649 Å, c = 5.363 Å
   Tl (0.341, 0.171, 0.750): 8 Tl at 3.25–3.40 Å, 2 Ge at 3.27 Å
   Ge (0.667, 0.333, 0.250): 6 Tl at 3.27 Å

---

## Tl3H polymorphs

A) P1, 90.6 Å³ per formula unit, relative energy 6 meV/atom; a = 3.358 Å, b = 5.055 Å, c = 5.721 Å, α = 70.7 °, β = 81.3 °, γ = 87.5 °
   Tl (0.845, 0.382, 0.796): 1 H at 2.00 Å
   Tl (0.194, 0.620, 0.183): 1 H at 2.02 Å
   Tl (0.509, 0.998, 0.498): 1 H at 2.89 Å
   H (0.952, 0.999, 0.023): 3 Tl at 2.00–2.89 Å
B) P1, 90.7 Å³ per formula unit, relative energy 1 meV/atom; a = 3.435 Å, b = 7.189 Å, c = 7.672 Å, α = 100.5 °, β = 102.8 °, γ = 90.2 °
   Tl (0.015, 0.756, 0.526): 2 H at 2.35 Å
   Tl (0.322, 0.396, 0.144): 1 H at 2.05 Å
   Tl (0.339, 0.914, 0.171): 1 H at 2.33 Å
   Tl (0.987, 0.243, 0.474): 2 H at 2.32–2.38 Å
   Tl (0.680, 0.604, 0.857): 1 H at 2.05 Å
   Tl (0.667, 0.086, 0.828): 1 H at 2.33 Å
   H (0.410, 0.654, 0.316): 4 Tl at 2.05–2.35 Å
   H (0.580, 0.346, 0.684): 4 Tl at 2.05–2.38 Å
C) Imm2, 90.3 Å³ per formula unit, relative energy 0 meV/atom; a = 3.315 Å, b = 10.653 Å, c = 5.116 Å
   Tl (0.000, 0.813, 0.593): 1 H at 2.08 Å
   Tl (0.500, 0.000, 0.114): 2 H at 2.65 Å
   H (0.000, 0.000, 0.711): 4 Tl at 2.08–2.65 Å

---

## Tl3In polymorphs

A) Pm-3m, 108.3 Å³ per formula unit, relative energy 2 meV/atom
   Tl: 4 In at 3.37 Å, 8 Tl at 3.37 Å
   In: 12 Tl at 3.37 Å
B) Cmmm, 108.9 Å³ per formula unit, relative energy 0 meV/atom
   Tl: 2 In at 3.24 Å, 6 Tl at 3.28–3.32 Å
   Tl: 8 Tl at 3.28–3.32 Å
   In: 4 Tl at 3.24 Å, 4 In at 3.28 Å

---

## Tl3Mo4P4O22 polymorphs (±5 kcal/mol)

a) C222_1, 479.8 Å³ per formula unit, relative energy 0.0 kcal/mol; a = 14.146 Å, b = 14.200 Å, c = 19.106 Å
   Tl: 5 to 6 O at 2.69–3.13 Å
   Mo: 6 O at 1.67–2.22 Å
   P: 4 O at 1.52–1.56 Å
   O: 0 to 1 P at 1.52–1.56 Å, 1 to 2 Mo at 1.67–2.22 Å, 0 to 2 Tl at 2.69–3.13 Å

b) P2_1, 464.9 Å³ per formula unit, relative energy 134.1 kcal/mol; a = 9.580 Å, b = 9.931 Å, c = 9.966 Å, β = 101.3 °
   Tl: 5 to 7 O at 1.91–3.11 Å
   Mo: 6 O at 1.66–2.18 Å, 0 to 1 Mo at 2.40 Å
   P: 4 O at 1.50–1.57 Å
   O: 0 to 2 Tl at 1.91–3.11 Å, 0 to 1 P at 1.50–1.57 Å, 0 to 3 Mo at 1.66–2.18 Å